# Crystal structure (calculated, ±1.2 kcal/mol per atom)

LiCaPb2
Space group I4/mmm (No. 139), 8 atoms in the conventional cell
Cell: a = 4.742 Å, c = 9.207 Å
Li ×2 at 0.0000 0.0000 0.0000
Ca ×2 at 0.5000 0.5000 0.0000
Pb ×4 at 0.0000 0.5000 0.7500
Volume 103.5 Å³ per formula unit, formation energy -40 kcal/mol
Same arrangement of atoms: Pd2CuAg, LiAg2Sb, MgPtCu2, Cu2AuZn


# Crystal structures (±5 kJ/mol per atom)

### LiCa2Pb
Space group P4/mmm (No. 123), 4 atoms in the conventional cell
Cell: a = 5.312 Å, c = 4.067 Å
Li ×1 at 0.0000 0.0000 0.5000; neighbours 8 Ca at 3.35 Å
Ca ×2 at 0.0000 0.5000 0.0000; neighbours 4 Pb at 3.35 Å, 4 Li at 3.35 Å, 6 Ca at 3.76–4.07 Å
Pb ×1 at 0.5000 0.5000 0.5000; neighbours 8 Ca at 3.35 Å
Volume 114.8 Å³ per formula unit, formation energy -157 kJ/mol

### LiCa2Pd
Space group P4/mmm (No. 123), 4 atoms in the conventional cell
Cell: a = 5.076 Å, c = 3.787 Å
Li ×1 at 0.0000 0.0000 0.5000; neighbours 8 Ca at 3.17 Å
Ca ×2 at 0.0000 0.5000 0.0000; neighbours 4 Pd at 3.17 Å, 4 Li at 3.17 Å, 6 Ca at 3.59–3.79 Å
Pd ×1 at 0.5000 0.5000 0.5000; neighbours 8 Ca at 3.17 Å
Volume 97.6 Å³ per formula unit, formation energy -100 kJ/mol

### LiCa2Pt
Space group Fm-3m (No. 225), 16 atoms in the conventional cell
Cell: a = 7.152 Å
Li ×4 at 0.5000 0.0000 0.0000; neighbours 8 Ca at 3.10 Å
Ca ×8 at 0.7500 0.7500 0.7500; neighbours 4 Li at 3.10 Å, 4 Pt at 3.10 Å, 6 Ca at 3.58 Å
Pt ×4 at 0.0000 0.0000 0.0000; neighbours 8 Ca at 3.10 Å
Volume 91.5 Å³ per formula unit, formation energy -161 kJ/mol

### LiCa2Rh
Space group Fm-3m (No. 225), 16 atoms in the conventional cell
Cell: a = 7.123 Å
Li ×4 at 0.5000 0.5000 0.5000; neighbours 8 Ca at 3.08 Å
Ca ×8 at 0.7500 0.7500 0.7500; neighbours 4 Li at 3.08 Å, 4 Rh at 3.08 Å, 6 Ca at 3.56 Å
Rh ×4 at 0.0000 0.0000 0.0000; neighbours 8 Ca at 3.08 Å
Volume 90.4 Å³ per formula unit, formation energy -51 kJ/mol

### LiCaSb
Space group F-43m (No. 216), 12 atoms in the conventional cell
Cell: a = 6.630 Å
Li ×4 at 0.7500 0.2500 0.7500; neighbours 4 Sb at 2.87 Å, 4 Ca at 2.87 Å
Ca ×4 at 0.5000 0.5000 0.0000; neighbours 4 Li at 2.87 Å, 6 Sb at 3.31 Å
Sb ×4 at 0.0000 0.5000 0.0000; neighbours 4 Li at 2.87 Å, 6 Ca at 3.31 Å
Volume 72.8 Å³ per formula unit, formation energy -259 kJ/mol

### Li2CaSi
Space group Fm-3m (No. 225), 16 atoms in the conventional cell
Cell: a = 6.547 Å
Li ×8 at 0.7500 0.2500 0.2500; neighbours 4 Ca at 2.83 Å, 4 Si at 2.83 Å
Ca ×4 at 0.0000 0.0000 0.0000; neighbours 8 Li at 2.83 Å, 6 Si at 3.27 Å
Si ×4 at 0.0000 0.0000 0.5000; neighbours 8 Li at 2.83 Å, 6 Ca at 3.27 Å
Volume 70.2 Å³ per formula unit, formation energy -128 kJ/mol

### LiCaSi2
Space group Pnma (No. 62), 16 atoms in the conventional cell
Cell: a = 7.925 Å, b = 3.782 Å, c = 10.603 Å
Li ×4 at 0.4993 0.2500 0.8881; neighbours 5 Si at 2.62–2.73 Å, 2 Li at 3.03 Å, 4 Ca at 3.44–3.48 Å
Ca ×4 at 0.6340 0.2500 0.3641; neighbours 9 Si at 3.06–3.30 Å, 4 Li at 3.44–3.48 Å, 4 Ca at 3.78–4.05 Å
Si ×4 at 0.7692 0.7500 0.5683; neighbours 2 Si at 2.35 Å, 3 Li at 2.65–2.67 Å, 4 Ca at 3.07–3.28 Å
Si ×4 at 0.3344 0.7500 0.3256; neighbours 2 Si at 2.35 Å, 2 Li at 2.62–2.73 Å, 5 Ca at 3.06–3.30 Å
Volume 79.5 Å³ per formula unit, formation energy -152 kJ/mol

### Li8CaSn7
Space group Cmcm (No. 63), 64 atoms in the conventional cell
Cell: a = 4.575 Å, b = 26.303 Å, c = 11.437 Å
Li ×4 at 0.5000 0.5262 0.2500; neighbours 5 Sn at 2.70–2.92 Å, 2 Li at 2.94 Å, 1 Ca at 3.09 Å
Li ×8 at 0.5000 0.7443 0.0970; neighbours 6 Sn at 2.76–3.22 Å, 1 Ca at 3.17 Å
Li ×8 at 0.5000 0.9560 0.1208; neighbours 5 Sn at 2.85–3.22 Å, 3 Li at 2.91–2.95 Å
Li ×8 at 0.5000 0.6195 0.5298; neighbours 5 Sn at 2.76–3.19 Å, 1 Li at 3.16 Å, 1 Ca at 3.26 Å
Li ×4 at 0.5000 0.5000 0.0000; neighbours 8 Li at 2.91–3.16 Å, 4 Sn at 3.22 Å
Ca ×4 at 0.5000 0.6437 0.2500; neighbours 5 Li at 3.09–3.26 Å, 10 Sn at 3.32–3.44 Å
Sn ×4 at 0.5000 0.8472 0.2500; neighbours 4 Sn at 3.05–3.47 Å, 4 Li at 3.22 Å
Sn ×4 at 0.0000 0.9237 0.2500; neighbours 7 Li at 2.70–2.85 Å, 2 Sn at 3.05 Å
Sn ×8 at 0.5000 0.8275 0.5497; neighbours 5 Li at 2.76–3.01 Å, 3 Sn at 2.89–3.47 Å, 2 Ca at 3.32 Å
Sn ×4 at 0.0000 0.7412 0.2500; neighbours 4 Li at 2.88 Å, 2 Sn at 2.92 Å, 2 Ca at 3.44 Å
Sn ×8 at 0.0000 0.5675 0.1227; neighbours 8 Li at 2.85–3.22 Å, 2 Sn at 2.89–2.91 Å, 2 Ca at 3.37 Å
Volume 344.0 Å³ per formula unit, formation energy -580 kJ/mol